# Relaxed crystal structures (computed, ±1.2 kcal/mol per atom)

### CuI
Space group P6_3mc (No. 186), 4 atoms in the conventional cell
Cell: a = 4.244 Å, c = 6.992 Å
Cu ×2; neighbours 4 I at 2.60 Å
I ×2; neighbours 4 Cu at 2.60 Å
Volume 54.5 Å³ per formula unit, formation energy -16 kcal/mol

### H4SO5
Space group P1 (No. 1), 40 atoms in the conventional cell
Cell: a = 6.740 Å, b = 6.963 Å, c = 7.818 Å, α = 88.71 °, β = 84.33 °, γ = 88.00 °
H ×1; neighbours 1 O at 0.98 Å
H ×1; neighbours 1 O at 0.99 Å
H ×1; neighbours 1 O at 0.99 Å
H ×1; neighbours 1 O at 0.98 Å
H ×1; neighbours 1 O at 1.00 Å
H ×1; neighbours 1 O at 1.00 Å
H ×1; neighbours 1 O at 0.99 Å
H ×1; neighbours 1 O at 1.01 Å
H ×1; neighbours 1 O at 1.00 Å
H ×1; neighbours 1 O at 0.99 Å
H ×1; neighbours 1 O at 1.01 Å
H ×1; neighbours 1 O at 1.00 Å
H ×1; neighbours 1 O at 1.00 Å
H ×1; neighbours 1 O at 0.99 Å
H ×1; neighbours 1 O at 1.01 Å
H ×1; neighbours 1 O at 1.00 Å
S ×1; neighbours 4 O at 1.44–1.56 Å
S ×1; neighbours 4 O at 1.44–1.56 Å
S ×1; neighbours 4 O at 1.44–1.57 Å
S ×1; neighbours 4 O at 1.44–1.56 Å
O ×1; neighbours 1 S at 1.45 Å
O ×1; neighbours 1 S at 1.45 Å
O ×1; neighbours 1 S at 1.45 Å
O ×1; neighbours 1 H at 0.98 Å, 1 S at 1.56 Å
O ×1; neighbours 1 H at 0.99 Å, 1 S at 1.56 Å
O ×1; neighbours 1 H at 0.99 Å, 1 S at 1.56 Å
O ×1; neighbours 1 H at 0.98 Å, 1 S at 1.57 Å
O ×1; neighbours 1 S at 1.45 Å
O ×1; neighbours 1 S at 1.44 Å
O ×1; neighbours 1 S at 1.44 Å
O ×1; neighbours 1 S at 1.44 Å
O ×1; neighbours 1 S at 1.44 Å
O ×1; neighbours 1 S at 1.46 Å
O ×1; neighbours 1 S at 1.46 Å
O ×1; neighbours 1 S at 1.45 Å
O ×1; neighbours 1 S at 1.46 Å
O ×1; neighbours 3 H at 0.99 Å
O ×1; neighbours 3 H at 0.99–1.01 Å
O ×1; neighbours 3 H at 1.00–1.01 Å
O ×1; neighbours 3 H at 0.99–1.01 Å
Volume 91.2 Å³ per formula unit, formation energy -290 kcal/mol

### Be13Sc
Space group Fm-3c (No. 226), 112 atoms in the conventional cell
Cell: a = 10.015 Å
Sc ×8; neighbours 24 Be at 2.94 Å
Be ×96; neighbours 10 Be at 2.12–2.30 Å, 2 Sc at 2.94 Å
Be ×8; neighbours 12 Be at 2.12 Å
Volume 125.6 Å³ per formula unit, formation energy -55 kcal/mol

### Be2IrNi
Space group Fm-3m (No. 225), 16 atoms in the conventional cell
Cell: a = 5.387 Å
Be ×8; neighbours 4 Ni at 2.33 Å, 4 Ir at 2.33 Å
Ni ×4; neighbours 8 Be at 2.33 Å, 6 Ir at 2.69 Å
Ir ×4; neighbours 8 Be at 2.33 Å, 6 Ni at 2.69 Å
Volume 39.1 Å³ per formula unit, formation energy -52 kcal/mol

---

# Relaxed crystal structure (±0.7 kcal/mol per atom)

Sr2Co2GaO7
Space group P1 (No. 1), 24 atoms in the conventional cell
Cell: a = 5.732 Å, b = 5.987 Å, c = 9.159 Å, α = 79.69 °, β = 81.09 °, γ = 88.65 °
Sr ×1 at 0.1779 0.1530 0.7411; neighbours 9 O at 2.46–3.24 Å
Sr ×1 at 0.7913 0.8366 0.2476; neighbours 9 O at 2.46–3.17 Å
Sr ×1 at 0.7245 0.7211 0.7380; neighbours 8 O at 2.47–3.17 Å
Sr ×1 at 0.2967 0.2869 0.2703; neighbours 8 O at 2.42–3.09 Å
Ga ×1 at 0.2023 0.6649 0.4984; neighbours 4 O at 1.83–1.89 Å
Ga ×1 at 0.7057 0.3411 0.4995; neighbours 4 O at 1.82–1.88 Å
Co ×1 at 0.3105 0.8769 0.1073; neighbours 5 O at 1.81–2.00 Å
Co ×1 at 0.2149 0.5931 0.8919; neighbours 5 O at 1.80–2.07 Å
Co ×1 at 0.8568 0.3498 0.1137; neighbours 6 O at 1.70–2.38 Å
Co ×1 at 0.6543 0.1499 0.8879; neighbours 6 O at 1.68–2.29 Å
O ×1 at 0.8541 0.9421 0.9155; neighbours 1 Co at 1.68 Å, 3 Sr at 2.46–2.96 Å
O ×1 at 0.8820 0.6033 0.4911; neighbours 2 Ga at 1.87–1.89 Å, 2 Sr at 2.52 Å
O ×1 at 0.3887 0.8770 0.9077; neighbours 3 Co at 1.81–2.22 Å, 2 Sr at 2.47–2.55 Å
O ×1 at 0.8118 0.2201 0.3320; neighbours 1 Ga at 1.83 Å, 1 Co at 1.99 Å, 3 Sr at 2.56–3.09 Å
O ×1 at 0.6342 0.5391 0.1359; neighbours 1 Co at 1.70 Å, 2 Sr at 2.46–2.50 Å
O ×1 at 0.1238 0.6104 0.1073; neighbours 3 Co at 1.94–2.20 Å, 2 Sr at 2.51–2.62 Å
O ×1 at 0.3808 0.3996 0.5051; neighbours 2 Ga at 1.87–1.88 Å, 2 Sr at 2.48–2.52 Å
O ×1 at 0.0730 0.1268 0.1018; neighbours 2 Co at 1.81–2.00 Å, 3 Sr at 2.46–3.24 Å
O ×1 at 0.5500 0.1037 0.0908; neighbours 3 Co at 1.83–2.38 Å, 2 Sr at 2.42–2.49 Å
O ×1 at 0.3142 0.8478 0.3195; neighbours 1 Ga at 1.83 Å, 1 Co at 1.92 Å, 3 Sr at 2.59–3.17 Å
O ×1 at 0.1955 0.7645 0.6763; neighbours 1 Ga at 1.83 Å, 1 Co at 2.07 Å, 3 Sr at 2.50–3.17 Å
O ×1 at 0.7456 0.1485 0.6715; neighbours 1 Ga at 1.82 Å, 1 Co at 1.97 Å, 3 Sr at 2.52–3.22 Å
O ×1 at 0.9208 0.4235 0.8995; neighbours 3 Co at 1.91–2.29 Å, 2 Sr at 2.47–2.64 Å
O ×1 at 0.4422 0.3924 0.8475; neighbours 2 Co at 1.80–1.89 Å, 2 Sr at 2.52–2.54 Å
Volume 152.8 Å³ per formula unit, formation energy -551 kcal/mol